## Relaxed crystal structure (computed, ±0.03 eV per atom)

### LiSm3BiRu4O14
Space group Cm (No. 8), 46 atoms in the conventional cell
Cell: a = 12.575 Å, b = 7.333 Å, c = 7.258 Å, β = 125.07 °
Li ×2 at 0.1341 0.5000 0.9138
Sm ×4 at 0.1219 0.2431 0.6091
Sm ×2 at 0.8771 0.5000 0.1223
Bi ×2 at 0.8597 0.5000 0.5970
Ru ×2 at 0.3781 0.5000 0.1245
Ru ×4 at 0.1236 0.7540 0.1255
Ru ×2 at 0.3778 0.5000 0.6298
O ×2 at 0.7482 0.5000 0.7512
O ×2 at 0.0068 0.5000 0.5077
O ×2 at 0.4606 0.5000 0.4587
O ×4 at 0.2459 0.2952 0.0310
O ×2 at 0.0447 0.5000 0.0472
O ×4 at 0.2512 0.7101 0.4569
O ×2 at 0.2923 0.5000 0.7906
O ×4 at 0.9986 0.2102 0.2073
O ×2 at 0.7087 0.5000 0.2082
O ×4 at 0.0022 0.7966 0.7957
Volume 273.9 Å³ per formula unit, formation energy −45.95 eV per formula unit